## Relaxed crystal structures (calculated, from a machine-learned potential, ±1.2 kcal/mol per atom)

### PrRh4B4
Space group P4_2/nmc (No. 137), 18 atoms in the conventional cell, origin choice 2
Cell: a = 5.327 Å, c = 7.465 Å
Pr ×2 at 0.2500 0.7500 0.7500; neighbours 12 Rh at 2.98–3.17 Å, 12 B at 3.03–3.14 Å
B ×8 at 0.0806 0.2500 0.9016; neighbours 1 B at 1.81 Å, 5 Rh at 2.20–2.24 Å, 3 Pr at 3.03–3.14 Å
Rh ×8 at 0.5012 0.2500 0.6070; neighbours 5 B at 2.20–2.24 Å, 6 Rh at 2.65–3.11 Å, 3 Pr at 2.98–3.17 Å
Volume 105.9 Å³ per formula unit, formation energy -115 kcal/mol
Same arrangement of atoms: LuRh4B4, YCo4B4, LaRe4B4, DyCo4B4

### Mo4Te3N2
Space group Pnma (No. 62), 36 atoms in the conventional cell
Cell: a = 6.329 Å, b = 9.771 Å, c = 10.264 Å
Te ×4 at 0.8950 0.2500 0.1888; neighbours 5 Mo at 2.89–2.94 Å
Te ×8 at 0.6593 0.5751 0.3810; neighbours 6 Mo at 2.79–3.55 Å
Mo ×4 at 0.5091 0.2500 0.8163; neighbours 2 N at 2.03 Å, 1 Mo at 2.63 Å, 4 Te at 2.79–2.86 Å
Mo ×4 at 0.6686 0.2500 0.5361; neighbours 2 N at 2.00 Å, 3 Mo at 2.63–2.89 Å, 5 Te at 2.82–3.55 Å
Mo ×8 at 0.5262 0.3909 0.0766; neighbours 2 N at 2.02–2.14 Å, 3 Mo at 2.67–2.89 Å, 4 Te at 2.85–2.97 Å
N ×8 at 0.6430 0.5957 0.0895; neighbours 4 Mo at 2.00–2.14 Å
Volume 158.7 Å³ per formula unit, formation energy 15 kcal/mol

### Rb
Space group P6_3/mmc (No. 194), 2 atoms in the conventional cell
Cell: a = 4.937 Å, c = 8.100 Å
Rb ×2 at 0.3333 0.6667 0.2500; neighbours 12 Rb at 4.94–4.95 Å
Volume 85.5 Å³ per formula unit, formation energy 0 kcal/mol
Same arrangement of atoms: Gd, In, Pd, Er

### Er4Co
Space group P-1 (No. 2), 10 atoms in the conventional cell
Cell: a = 6.647 Å, b = 6.829 Å, c = 6.881 Å, α = 113.98 °, β = 90.40 °, γ = 109.47 °
Er ×2 at 0.2014 0.2781 0.5611; neighbours 2 Co at 2.71–2.94 Å, 14 Er at 3.33–4.71 Å
Er ×2 at 0.3283 0.8117 0.6077; neighbours 2 Co at 2.69–2.72 Å, 13 Er at 3.33–4.70 Å
Er ×2 at 0.2981 0.2692 0.0711; neighbours 1 Co at 2.63 Å, 14 Er at 3.42–4.71 Å
Er ×2 at 0.7921 0.2534 0.9001; neighbours 2 Co at 2.66–2.83 Å, 12 Er at 3.29–4.64 Å
Co ×2 at 0.9718 0.5563 0.7103; neighbours 7 Er at 2.63–2.94 Å, 1 Co at 2.74 Å
Volume 132.7 Å³ per formula unit, formation energy -5 kcal/mol

### Ag2H12C3N6S3Br2
Space group P2/c (No. 13), 56 atoms in the conventional cell
Cell: a = 4.121 Å, b = 8.224 Å, c = 20.724 Å, β = 94.90 °
Ag ×4 at 0.0173 0.4392 0.1763; neighbours 3 S at 2.46–2.86 Å, 1 Br at 2.68 Å
H ×4 at 0.3149 0.6143 0.0223; neighbours 1 N at 1.01 Å
H ×4 at 0.5153 0.4903 0.0813; neighbours 1 N at 1.01 Å
H ×4 at 0.3471 0.8857 0.0289; neighbours 1 N at 1.01 Å
H ×4 at 0.5972 0.9806 0.0897; neighbours 1 N at 1.01 Å
H ×4 at 0.6871 0.9211 0.2957; neighbours 1 N at 1.01 Å
H ×4 at 0.7995 0.1050 0.3327; neighbours 1 N at 1.01 Å
C ×4 at 0.5796 0.7333 0.0950; neighbours 2 N at 1.33 Å, 1 S at 1.72 Å
C ×2 at 0.5000 0.1238 0.2500; neighbours 2 N at 1.32 Å, 1 S at 1.74 Å
S ×4 at 0.8174 0.7214 0.1670; neighbours 1 C at 1.72 Å, 1 Ag at 2.46 Å
S ×2 at 0.5000 0.3352 0.2500; neighbours 1 C at 1.74 Å, 4 Ag at 2.55–2.86 Å
Br ×4 at 0.9547 0.2397 0.0739; neighbours 1 Ag at 2.68 Å
N ×4 at 0.4661 0.6023 0.0633; neighbours 2 H at 1.01 Å, 1 C at 1.33 Å
N ×4 at 0.4956 0.8780 0.0703; neighbours 2 H at 1.01 Å, 1 C at 1.33 Å
N ×4 at 0.6766 0.0441 0.2956; neighbours 2 H at 1.01 Å, 1 C at 1.32 Å
Volume 349.9 Å³ per formula unit, formation energy -162 kcal/mol

### SrNdTi4O12
Space group P1 (No. 1), 18 atoms in the conventional cell
Cell: a = 5.486 Å, b = 5.546 Å, c = 7.517 Å, α = 87.98 °, β = 89.20 °, γ = 89.93 °
Sr ×1 at 0.9949 0.0163 0.5088; neighbours 12 O at 2.55–3.29 Å
Nd ×1 at 0.5062 0.4653 0.9830; neighbours 12 O at 2.34–3.23 Å
Ti ×1 at 0.5081 0.9683 0.2456; neighbours 6 O at 1.84–2.13 Å
Ti ×1 at 0.4916 0.9708 0.7502; neighbours 6 O at 1.82–2.09 Å
Ti ×1 at 0.0229 0.4974 0.7463; neighbours 6 O at 1.81–2.10 Å
Ti ×1 at 0.0040 0.5361 0.2482; neighbours 6 O at 1.84–2.10 Å
O ×1 at 0.7953 0.7956 0.2566; neighbours 2 Ti at 1.84 Å, 1 Sr at 2.55 Å, 1 Nd at 3.23 Å
O ×1 at 0.2310 0.2305 0.2404; neighbours 2 Ti at 2.10 Å, 1 Sr at 2.63 Å, 1 Nd at 2.73 Å
O ×1 at 0.2517 0.2634 0.7657; neighbours 2 Ti at 1.81–2.09 Å, 1 Nd at 2.46 Å, 1 Sr at 2.80 Å
O ×1 at 0.7276 0.7390 0.7560; neighbours 2 Ti at 1.82–2.10 Å, 1 Nd at 2.54 Å, 1 Sr at 2.77 Å
O ×1 at 0.7208 0.2876 0.2578; neighbours 2 Ti at 2.08–2.13 Å, 1 Nd at 2.56 Å, 1 Sr at 2.82 Å
O ×1 at 0.2984 0.7097 0.2115; neighbours 2 Ti at 1.87–1.89 Å, 1 Nd at 2.49 Å, 1 Sr at 3.29 Å
O ×1 at 0.2383 0.7514 0.7867; neighbours 2 Ti at 1.86–1.88 Å, 1 Nd at 2.60 Å, 1 Sr at 2.86 Å
O ×1 at 0.7435 0.2500 0.7393; neighbours 2 Ti at 2.06 Å, 1 Nd at 2.56 Å, 1 Sr at 2.58 Å
O ×1 at 0.5313 0.0433 0.9982; neighbours 2 Ti at 1.89–1.94 Å, 2 Nd at 2.34–3.21 Å
O ×1 at 0.4722 0.0118 0.4939; neighbours 2 Ti at 1.90–1.94 Å, 2 Sr at 2.62–2.87 Å
O ×1 at 0.9467 0.4610 0.0112; neighbours 2 Ti at 1.87–2.03 Å, 2 Nd at 2.43–3.07 Å
O ×1 at 0.0131 0.5047 0.5005; neighbours 2 Ti at 1.85–1.90 Å, 2 Sr at 2.71–2.84 Å
Volume 228.5 Å³ per formula unit, formation energy -1197 kcal/mol

### Ti2Al
Space group F-43m (No. 216), 12 atoms in the conventional cell
Cell: a = 6.313 Å
Ti ×4 at 0.0000 0.5000 0.0000; neighbours 4 Al at 2.73 Å, 4 Ti at 2.73 Å
Ti ×4 at 0.2500 0.7500 0.2500; neighbours 4 Ti at 2.73 Å, 6 Al at 3.16 Å
Al ×4 at 0.7500 0.2500 0.7500; neighbours 10 Ti at 2.73–3.16 Å
Volume 62.9 Å³ per formula unit, formation energy 49 kcal/mol
Same arrangement of atoms: Cu2Se

### Ta4Co2C
Space group Fd-3m (No. 227), 112 atoms in the conventional cell, origin choice 2
Cell: a = 11.599 Å
Ta ×16 at 0.0000 0.7500 0.2500; neighbours 6 Co at 2.51 Å, 12 Ta at 3.00–4.10 Å
Ta ×48 at 0.8750 0.8750 0.6886; neighbours 2 C at 2.17 Å, 4 Co at 2.75–3.00 Å, 10 Ta at 3.00–3.08 Å
Co ×32 at 0.2921 0.9579 0.9579; neighbours 9 Ta at 2.51–3.00 Å, 3 Co at 2.72 Å
C ×16 at 0.0000 0.7500 0.7500; neighbours 6 Ta at 2.17 Å
Volume 97.5 Å³ per formula unit, formation energy -73 kcal/mol
Same arrangement of atoms: Ta4Ni2C